Crystal structures (computed, from a machine-learned potential, ±3 kJ/mol per atom)

W9Ge2O27
Space group Cm (No. 8), 76 atoms in the conventional cell
Cell: a = 7.440 Å, b = 12.923 Å, c = 11.317 Å, β = 90.04 °
Ge ×2 at 0.8734 0.0000 0.2820; neighbours 2 O at 1.85 Å
Ge ×2 at 0.6176 0.5000 0.7084; neighbours 2 O at 1.85 Å
W ×4 at 0.2692 0.2639 0.9994; neighbours 6 O at 1.79–2.06 Å
W ×4 at 0.2387 0.2478 0.3323; neighbours 6 O at 1.83–2.05 Å
W ×4 at 0.2562 0.2511 0.6664; neighbours 6 O at 1.86–2.03 Å
W ×2 at 0.9769 0.5000 0.0017; neighbours 6 O at 1.82–2.03 Å
W ×2 at 0.0254 0.5000 0.6685; neighbours 6 O at 1.81–2.12 Å
W ×2 at 0.4740 0.0000 0.3356; neighbours 6 O at 1.82–2.10 Å
O ×4 at 0.2520 0.2532 0.1677; neighbours 2 W at 1.87–1.91 Å
O ×4 at 0.2506 0.2514 0.4997; neighbours 2 W at 1.89 Å
O ×4 at 0.2532 0.2530 0.8327; neighbours 2 W at 1.88 Å
O ×4 at 0.1805 0.3958 0.0021; neighbours 2 W at 1.83–2.03 Å
O ×4 at 0.1828 0.3931 0.6650; neighbours 2 W at 1.81–1.91 Å
O ×4 at 0.2035 0.4051 0.3314; neighbours 1 Ge at 1.85 Å, 2 W at 2.05–2.10 Å
O ×4 at 0.0013 0.2202 0.6663; neighbours 2 W at 1.86–1.94 Å
O ×4 at 0.9979 0.2189 0.3335; neighbours 2 W at 1.83–1.98 Å
O ×4 at 0.0068 0.2122 0.0002; neighbours 2 W at 1.79–2.06 Å
O ×4 at 0.8224 0.3908 0.9989; neighbours 2 W at 1.82–2.04 Å
O ×4 at 0.8157 0.3923 0.3357; neighbours 2 W at 1.82–1.90 Å
O ×4 at 0.7926 0.4048 0.6692; neighbours 1 Ge at 1.85 Å, 2 W at 2.03–2.12 Å
O ×2 at 0.4996 0.0000 0.8315; neighbours 2 W at 1.86–1.93 Å
O ×2 at 0.4904 0.0000 0.1701; neighbours 2 W at 1.88–1.91 Å
O ×2 at 0.4964 0.0000 0.5011; neighbours 2 W at 1.88–1.91 Å
Volume 544.0 Å³ per formula unit, formation energy -7521 kJ/mol

WGeO4
Space group P2_13 (No. 198), 24 atoms in the conventional cell
Cell: a = 7.186 Å
Ge ×4 at 0.1759 0.3241 0.6759; neighbours 3 O at 1.96 Å
W ×4 at 0.1628 0.1628 0.1628; neighbours 4 O at 1.73–1.79 Å
O ×12 at 0.0590 0.6389 0.2265; neighbours 1 W at 1.79 Å, 1 Ge at 1.96 Å
O ×4 at 0.1978 0.6978 0.8022; neighbours 1 W at 1.73 Å
Volume 92.8 Å³ per formula unit, formation energy -1066 kJ/mol

WGe2O6
Space group P-1 (No. 2), 18 atoms in the conventional cell
Cell: a = 5.255 Å, b = 6.592 Å, c = 6.669 Å, α = 83.25 °, β = 80.42 °, γ = 76.17 °
Ge ×2 at 0.2533 0.6066 0.8093; neighbours 4 O at 1.71–1.77 Å
Ge ×2 at 0.2459 0.2228 0.4092; neighbours 4 O at 1.70–1.80 Å
W ×2 at 0.2945 0.0816 0.9250; neighbours 6 O at 1.94–2.18 Å, 1 W at 2.49 Å
O ×2 at 0.4899 0.6611 0.6138; neighbours 2 Ge at 1.71 Å
O ×2 at 0.9937 0.4154 0.3236; neighbours 2 Ge at 1.72 Å
O ×2 at 0.8110 0.8892 0.3491; neighbours 1 Ge at 1.70 Å, 1 W at 1.97 Å
O ×2 at 0.6544 0.6391 0.0628; neighbours 1 Ge at 1.74 Å, 1 W at 1.94 Å
O ×2 at 0.1265 0.8180 0.9646; neighbours 1 Ge at 1.77 Å, 2 W at 2.10–2.18 Å
O ×2 at 0.3373 0.0286 0.2266; neighbours 1 Ge at 1.80 Å, 2 W at 2.04 Å
Volume 110.2 Å³ per formula unit, formation energy -1608 kJ/mol

W6GeO18
Space group Amm2 (No. 38), 150 atoms in the conventional cell
Cell: a = 22.447 Å, b = 13.006 Å, c = 7.480 Å
Ge ×2 at 0.5000 0.5000 0.3898; neighbours 2 O at 1.84 Å
Ge ×4 at 0.3345 0.0000 0.1165; neighbours 2 O at 1.84 Å
W ×4 at 0.0000 0.2612 0.7926; neighbours 6 O at 1.76–2.13 Å
W ×4 at 0.5000 0.2523 0.7457; neighbours 6 O at 1.86–2.06 Å
W ×4 at 0.3317 0.5000 0.0300; neighbours 6 O at 1.82–2.13 Å
W ×8 at 0.8344 0.2599 0.2119; neighbours 6 O at 1.77–2.12 Å
W ×8 at 0.3322 0.2511 0.2624; neighbours 6 O at 1.84–2.04 Å
W ×4 at 0.8352 0.0000 0.4541; neighbours 6 O at 1.77–2.10 Å
W ×2 at 0.0000 0.0000 0.5538; neighbours 6 O at 1.76–2.11 Å
W ×2 at 0.5000 0.5000 0.9797; neighbours 6 O at 1.83–2.11 Å
O ×8 at 0.8321 0.1067 0.6645; neighbours 2 W at 1.77–2.10 Å
O ×4 at 0.0000 0.1057 0.7015; neighbours 2 W at 1.76–2.13 Å
O ×8 at 0.3306 0.1075 0.6856; neighbours 2 W at 1.82–1.93 Å
O ×4 at 0.5000 0.0954 0.7085; neighbours 1 Ge at 1.84 Å, 2 W at 2.06–2.11 Å
O ×8 at 0.8344 0.2858 0.4892; neighbours 2 W at 1.77–2.10 Å
O ×4 at 0.0000 0.2854 0.5140; neighbours 2 W at 1.76–2.11 Å
O ×8 at 0.3320 0.2796 0.5035; neighbours 2 W at 1.84–1.98 Å
O ×4 at 0.5000 0.2799 0.5018; neighbours 2 W at 1.86–1.96 Å
O ×8 at 0.8355 0.1057 0.3043; neighbours 2 W at 1.77–2.12 Å
O ×4 at 0.0000 0.1060 0.3398; neighbours 2 W at 1.76–2.11 Å
O ×8 at 0.3339 0.0952 0.2979; neighbours 1 Ge at 1.84 Å, 2 W at 2.04–2.13 Å
O ×4 at 0.5000 0.1075 0.3229; neighbours 2 W at 1.83–1.91 Å
O ×8 at 0.7517 0.2450 0.2516; neighbours 2 W at 1.89 Å
O ×8 at 0.9173 0.2514 0.2503; neighbours 2 W at 1.89 Å
O ×8 at 0.4152 0.2510 0.2515; neighbours 2 W at 1.86–1.91 Å
O ×4 at 0.7507 0.5000 0.9913; neighbours 2 W at 1.87–1.92 Å
O ×4 at 0.9171 0.5000 0.0058; neighbours 2 W at 1.88–1.90 Å
O ×4 at 0.4152 0.0000 0.5063; neighbours 2 W at 1.88–1.91 Å
Volume 363.9 Å³ per formula unit, formation energy -5020 kJ/mol